# Crystal structures (calculated, from a machine-learned potential, ±5 kJ/mol per atom)

Sm7Ti4Se12O6
Space group Cm (No. 8), 58 atoms in the conventional cell
Cell: a = 27.748 Å, b = 3.774 Å, c = 11.028 Å, β = 90.07 °
Sm ×2 at 0.4414 0.5000 0.7333; neighbours 3 O at 2.34–2.47 Å, 5 Se at 2.90–3.07 Å
Sm ×2 at 0.0536 0.0000 0.2703; neighbours 3 O at 2.30–2.38 Å, 6 Se at 2.99–3.91 Å
Sm ×2 at 0.4322 0.0000 0.2290; neighbours 3 O at 2.40–2.52 Å, 6 Se at 2.98–3.16 Å
Sm ×2 at 0.0622 0.5000 0.7661; neighbours 3 O at 2.33–2.41 Å, 6 Se at 3.08–3.19 Å
Sm ×2 at 0.3046 0.5000 0.5762; neighbours 3 O at 2.37–2.42 Å, 6 Se at 2.89–3.83 Å
Sm ×2 at 0.2021 0.0000 0.4217; neighbours 3 O at 2.31–2.41 Å, 6 Se at 2.98–3.83 Å
Sm ×2 at 0.1749 0.5000 0.0456; neighbours 7 Se at 2.86–3.10 Å
Ti ×2 at 0.2936 0.5000 0.2623; neighbours 1 O at 1.99 Å, 5 Se at 2.39–2.64 Å
Ti ×2 at 0.2139 0.0000 0.7316; neighbours 1 O at 1.84 Å, 5 Se at 2.54–2.68 Å
Ti ×2 at 0.4979 0.0000 0.5003; neighbours 2 O at 1.89 Å, 4 Se at 2.62–2.65 Å
Ti ×2 at 0.4994 0.5000 0.9998; neighbours 2 O at 1.91–1.94 Å, 4 Se at 2.57–2.65 Å
Se ×2 at 0.0634 0.5000 0.0500; neighbours 2 Ti at 2.65 Å, 4 Sm at 3.09–3.13 Å
Se ×2 at 0.4391 0.0000 0.9532; neighbours 2 Ti at 2.57 Å, 3 Sm at 3.05–3.07 Å
Se ×2 at 0.1614 0.5000 0.6206; neighbours 2 Ti at 2.68 Å, 3 Sm at 3.11–3.19 Å
Se ×2 at 0.3392 0.0000 0.3790; neighbours 2 Ti at 2.61 Å, 4 Sm at 3.04–3.83 Å
Se ×2 at 0.4344 0.5000 0.4590; neighbours 2 Ti at 2.62 Å, 5 Sm at 3.03–3.91 Å
Se ×2 at 0.0631 0.0000 0.5406; neighbours 2 Ti at 2.65 Å, 3 Sm at 2.99–3.12 Å
Se ×2 at 0.2422 0.0000 0.1563; neighbours 2 Ti at 2.64 Å, 3 Sm at 2.92–3.13 Å
Se ×2 at 0.2539 0.5000 0.8491; neighbours 2 Ti at 2.54 Å, 2 Sm at 3.08–3.32 Å
Se ×2 at 0.3599 0.5000 0.1244; neighbours 1 Ti at 2.39 Å, 2 Sm at 2.98 Å
Se ×2 at 0.1390 0.0000 0.8732; neighbours 1 Ti at 2.60 Å, 4 Sm at 2.86–3.08 Å
Se ×2 at 0.1371 0.5000 0.2914; neighbours 5 Sm at 2.91–3.00 Å
Se ×2 at 0.3624 0.0000 0.7107; neighbours 4 Sm at 2.89–2.90 Å
O ×2 at 0.0134 0.5000 0.3321; neighbours 1 Ti at 1.90 Å, 3 Sm at 2.30–2.52 Å
O ×2 at 0.4844 0.0000 0.6686; neighbours 1 Ti at 1.89 Å, 3 Sm at 2.34–2.41 Å
O ×2 at 0.4789 0.5000 0.1650; neighbours 1 Ti at 1.91 Å, 3 Sm at 2.38–2.40 Å
O ×2 at 0.0211 0.0000 0.8330; neighbours 1 Ti at 1.94 Å, 3 Sm at 2.33–2.47 Å
O ×2 at 0.2498 0.5000 0.4046; neighbours 1 Ti at 1.99 Å, 3 Sm at 2.31–2.42 Å
O ×2 at 0.2534 0.0000 0.5977; neighbours 1 Ti at 1.84 Å, 3 Sm at 2.37–2.41 Å
Volume 577.5 Å³ per formula unit, formation energy -6814 kJ/mol

Ho12Pt7In
Space group I4/mcm (No. 140), 80 atoms in the conventional cell
Cell: a = 11.383 Å, c = 14.356 Å
Ho ×32 at 0.4276 0.7075 0.1442; neighbours 5 Pt at 2.87–3.18 Å, 1 In at 3.25 Å, 10 Ho at 3.43–4.65 Å
Ho ×8 at 0.1752 0.6752 0.0000; neighbours 5 Pt at 2.78–3.49 Å, 10 Ho at 3.44–3.74 Å
Ho ×8 at 0.0000 0.5000 0.1367; neighbours 6 Pt at 2.84–3.68 Å, 12 Ho at 3.25–4.65 Å
In ×4 at 0.5000 0.5000 0.0000; neighbours 8 Ho at 3.25 Å
Pt ×16 at 0.6716 0.8284 0.1938; neighbours 9 Ho at 2.78–3.68 Å, 1 Pt at 3.00 Å
Pt ×8 at 0.1274 0.6274 0.5000; neighbours 9 Ho at 2.84–3.49 Å
Pt ×4 at 0.0000 0.0000 0.2500; neighbours 8 Ho at 2.93 Å
Volume 465.0 Å³ per formula unit, formation energy -1961 kJ/mol
Same arrangement of atoms: Nd12Pt7In, Pr12Pt7In, Ce12Pt7In

Na2Ti2Si2SO12
Space group Cc (No. 9), 76 atoms in the conventional cell
Cell: a = 15.067 Å, b = 8.701 Å, c = 8.826 Å, β = 125.25 °
Na ×4 at 0.8133 0.5606 0.2370; neighbours 7 O at 2.33–2.82 Å
Na ×4 at 0.2379 0.2624 0.4983; neighbours 6 O at 2.28–2.59 Å
Ti ×4 at 0.3991 0.2373 0.9322; neighbours 6 O at 1.80–2.16 Å
Ti ×4 at 0.6081 0.7486 0.0664; neighbours 6 O at 1.84–2.12 Å
Si ×4 at 0.0035 0.4597 0.2454; neighbours 4 O at 1.59–1.63 Å
Si ×4 at 0.6474 0.3942 0.2582; neighbours 4 O at 1.62 Å
S ×4 at 0.8563 0.8993 0.2491; neighbours 4 O at 1.45–1.49 Å
O ×4 at 0.8454 0.8568 0.0801; neighbours 1 S at 1.45 Å, 1 Ti at 2.16 Å
O ×4 at 0.9182 0.5562 0.0564; neighbours 1 Si at 1.63 Å, 1 Ti at 1.84 Å, 2 Na at 2.52–2.82 Å
O ×4 at 0.0302 0.8263 0.0879; neighbours 1 Si at 1.63 Å, 1 Ti at 1.80 Å
O ×4 at 0.1598 0.1386 0.9510; neighbours 1 Si at 1.63 Å, 1 Ti at 1.86 Å, 1 Na at 2.33 Å
O ×4 at 0.0644 0.4173 0.9142; neighbours 1 Si at 1.62 Å, 1 Ti at 1.84 Å
O ×4 at 0.9594 0.1536 0.9164; neighbours 1 S at 1.47 Å, 1 Ti at 2.01 Å
O ×4 at 0.2436 0.1872 0.7569; neighbours 1 Si at 1.62 Å, 1 Ti at 1.97 Å, 2 Na at 2.33–2.45 Å
O ×4 at 0.9219 0.6471 0.7664; neighbours 1 Si at 1.63 Å, 1 Ti at 1.86 Å, 2 Na at 2.35–2.59 Å
O ×4 at 0.3447 0.4349 0.7532; neighbours 1 S at 1.46 Å, 1 Ti at 2.15 Å, 1 Na at 2.39 Å
O ×4 at 0.7711 0.8208 0.2562; neighbours 1 S at 1.49 Å, 1 Ti at 2.12 Å, 2 Na at 2.38–2.51 Å
O ×4 at 0.0862 0.3567 0.2328; neighbours 1 Si at 1.59 Å, 1 Ti at 1.93 Å, 1 Na at 2.28 Å
O ×4 at 0.6568 0.5785 0.2419; neighbours 1 Si at 1.62 Å, 1 Ti at 1.95 Å, 2 Na at 2.39–2.45 Å
Volume 236.2 Å³ per formula unit, formation energy -4959 kJ/mol

CuCN
Space group R3m (No. 160), 9 atoms in the conventional cell
Cell: a = 5.954 Å, c = 4.856 Å
Cu ×3 at 0.6667 0.3333 0.3334; neighbours 1 N at 1.85 Å, 1 C at 1.85 Å
C ×3 at 0.6667 0.3333 0.9530; neighbours 1 N at 1.16 Å, 1 Cu at 1.85 Å
N ×3 at 0.6667 0.3333 0.7135; neighbours 1 C at 1.16 Å, 1 Cu at 1.85 Å
Volume 49.7 Å³ per formula unit, formation energy 93 kJ/mol

CrTa4Se8
Space group P6_3/mmc (No. 194), 26 atoms in the conventional cell
Cell: a = 6.868 Å, c = 12.598 Å
Ta ×2 at 0.0000 0.0000 0.7500; neighbours 6 Se at 2.60 Å
Ta ×6 at 0.0178 0.5089 0.7500; neighbours 6 Se at 2.56–2.61 Å
Cr ×2 at 0.0000 0.0000 0.5000; neighbours 6 Se at 2.51 Å
Se ×4 at 0.6667 0.3333 0.1121; neighbours 3 Ta at 2.56 Å
Se ×12 at 0.3384 0.1692 0.6194; neighbours 1 Cr at 2.51 Å, 3 Ta at 2.60 Å
Volume 257.3 Å³ per formula unit, formation energy -1217 kJ/mol
Same arrangement of atoms: FeNb4S8, NiNb4Se8, Nb4VSe8, FeNb4Se8

Co17Se20
Space group P-1 (No. 2), 74 atoms in the conventional cell
Cell: a = 10.459 Å, b = 10.759 Å, c = 12.328 Å, α = 72.94 °, β = 89.44 °, γ = 61.04 °
Co ×2 at 0.0926 0.3076 0.8040; neighbours 6 Se at 2.39–2.54 Å
Co ×2 at 0.0998 0.3030 0.2944; neighbours 6 Se at 2.41–2.48 Å
Co ×2 at 0.9442 0.1142 0.6111; neighbours 6 Se at 2.36–2.60 Å
Co ×2 at 0.7006 0.0990 0.6001; neighbours 6 Se at 2.39–2.48 Å
Co ×2 at 0.9685 0.0921 0.1066; neighbours 6 Se at 2.34–2.57 Å
Co ×2 at 0.7012 0.0977 0.0998; neighbours 6 Se at 2.42–2.45 Å
Co ×2 at 0.5458 0.9096 0.4091; neighbours 6 Se at 2.37–2.56 Å
Co ×2 at 0.5716 0.8895 0.9089; neighbours 6 Se at 2.32–2.61 Å
Co ×2 at 0.4036 0.6995 0.1993; neighbours 6 Se at 2.41–2.48 Å
Co ×2 at 0.2324 0.5062 0.4970; neighbours 6 Se at 2.34–2.53 Å
Co ×2 at 0.1483 0.7076 0.2143; neighbours 6 Se at 2.35–2.57 Å
Co ×2 at 0.2441 0.4902 0.9946; neighbours 6 Se at 2.31–2.59 Å
Co ×2 at 0.1661 0.6987 0.7048; neighbours 6 Se at 2.35–2.51 Å
Co ×1 at 0.5000 0.5000 0.0000; neighbours 6 Se at 2.40–2.47 Å
Co ×1 at 0.5000 0.5000 0.5000; neighbours 6 Se at 2.40–2.45 Å
Co ×2 at 0.3433 0.3033 0.8188; neighbours 6 Se at 2.36–2.63 Å
Co ×2 at 0.3696 0.2973 0.3042; neighbours 6 Se at 2.35–2.47 Å
Co ×2 at 0.1985 0.1036 0.5982; neighbours 6 Se at 2.39–2.50 Å
Se ×2 at 0.3776 0.5004 0.8362; neighbours 5 Co at 2.35–2.41 Å
Se ×2 at 0.9842 0.3058 0.6312; neighbours 5 Co at 2.34–2.43 Å
Se ×2 at 0.8303 0.0946 0.2647; neighbours 5 Co at 2.38–2.45 Å
Se ×2 at 0.6697 0.8957 0.7316; neighbours 5 Co at 2.40–2.47 Å
Se ×2 at 0.5836 0.1004 0.4327; neighbours 5 Co at 2.35–2.41 Å
Se ×2 at 0.6720 0.8992 0.2308; neighbours 6 Co at 2.42–2.61 Å
Se ×2 at 0.5311 0.6991 0.3672; neighbours 6 Co at 2.45–2.63 Å
Se ×2 at 0.4279 0.9004 0.0627; neighbours 5 Co at 2.39–2.44 Å
Se ×2 at 0.2721 0.6976 0.5309; neighbours 5 Co at 2.40–2.45 Å
Se ×2 at 0.1857 0.9018 0.2323; neighbours 5 Co at 2.34–2.41 Å
Se ×2 at 0.5280 0.7017 0.8703; neighbours 5 Co at 2.39–2.45 Å
Se ×2 at 0.3731 0.5029 0.3370; neighbours 5 Co at 2.38–2.45 Å
Se ×2 at 0.2705 0.7018 0.0327; neighbours 6 Co at 2.44–2.59 Å
Se ×2 at 0.1403 0.4963 0.1702; neighbours 5 Co at 2.41–2.53 Å
Se ×2 at 0.0321 0.6981 0.8646; neighbours 4 Co at 2.38–2.41 Å
Se ×2 at 0.8695 0.4966 0.3268; neighbours 5 Co at 2.41–2.45 Å
Se ×2 at 0.7922 0.6974 0.0269; neighbours 4 Co at 2.31–2.39 Å
Se ×2 at 0.2309 0.2989 0.4627; neighbours 5 Co at 2.40–2.48 Å
Se ×2 at 0.0690 0.0992 0.9304; neighbours 5 Co at 2.40–2.45 Å
Se ×2 at 0.0684 0.1029 0.4309; neighbours 6 Co at 2.47–2.60 Å
Volume 572.9 Å³ per formula unit, formation energy -1265 kJ/mol